## ZnCu2SnS4 polymorphs (calculated, ±5 kJ/mol)

A) Pmn2_1, 158.3 Å³ per formula unit, relative energy 5.0 kJ/mol
   Zn: 4 S at 2.34–2.35 Å
   Cu: 4 S at 2.30–2.33 Å
   Sn: 4 S at 2.40 Å
   S: 2 Cu at 2.30–2.33 Å, 1 Zn at 2.35 Å, 1 Sn at 2.41 Å
   S: 2 Cu at 2.31 Å, 1 Zn at 2.34 Å, 1 Sn at 2.41 Å
   S: 2 Cu at 2.31 Å, 1 Zn at 2.35 Å, 1 Sn at 2.40 Å

B) I-4, 158.1 Å³ per formula unit, relative energy 0.0 kJ/mol
   Zn: 4 S at 2.34 Å
   Cu: 4 S at 2.32 Å
   Cu: 4 S at 2.31 Å
   Sn: 4 S at 2.41 Å
   S: 2 Cu at 2.31 Å, 1 Zn at 2.34 Å, 1 Sn at 2.41 Å

C) I-42m, 158.0 Å³ per formula unit, relative energy 2.0 kJ/mol
   Zn: 4 S at 2.35 Å
   Cu: 4 S at 2.31 Å
   Sn: 4 S at 2.41 Å
   S: 2 Cu at 2.31 Å, 1 Zn at 2.35 Å, 1 Sn at 2.41 Å

* * *

## ZnCu2SnSe3S polymorphs

a) P1, 175.9 Å³ per formula unit, energy above the lowest 0.0 kJ/mol; a = 5.606 Å, b = 5.613 Å, c = 6.838 Å, α = 114.1 °, β = 113.9 °, γ = 90.2 °
   Zn (0.254, 0.737, 0.495): 1 S at 2.35 Å, 3 Se at 2.44 Å
   Cu (0.020, 0.016, 0.014): 1 S at 2.29 Å, 3 Se at 2.43 Å
   Cu (0.728, 0.254, 0.487): 1 S at 2.28 Å, 3 Se at 2.41 Å
   Sn (0.497, 0.495, 0.001): 1 S at 2.43 Å, 3 Se at 2.53 Å
   Se (0.885, 0.890, 0.261): 2 Cu at 2.43 Å, 1 Zn at 2.45 Å, 1 Sn at 2.54 Å
   Se (0.105, 0.625, 0.743): 2 Cu at 2.43 Å, 1 Zn at 2.44 Å, 1 Sn at 2.53 Å
   Se (0.637, 0.111, 0.743): 2 Cu at 2.41–2.43 Å, 1 Zn at 2.45 Å, 1 Sn at 2.53 Å
   S (0.373, 0.372, 0.255): 2 Cu at 2.28 Å, 1 Zn at 2.35 Å, 1 Sn at 2.43 Å

b) Cm, 175.7 Å³ per formula unit, energy above the lowest 2.6 kJ/mol; a = 7.874 Å, b = 7.927 Å, c = 6.864 Å, β = 124.9 °
   Zn (0.011, 0.000, 0.010): 1 S at 2.36 Å, 3 Se at 2.46 Å
   Cu (0.494, 0.236, 0.490): 1 S at 2.28 Å, 3 Se at 2.41 Å
   Sn (0.498, 0.000, 0.003): 1 S at 2.44 Å, 3 Se at 2.53 Å
   Se (0.891, 0.000, 0.272): 2 Cu at 2.42 Å, 1 Zn at 2.47 Å, 1 Sn at 2.54 Å
   Se (0.368, 0.742, 0.738): 2 Cu at 2.41 Å, 1 Zn at 2.46 Å, 1 Sn at 2.53 Å
   S (0.375, 0.000, 0.259): 2 Cu at 2.28 Å, 1 Zn at 2.36 Å, 1 Sn at 2.44 Å

* * *

## ZnCu2SnSe4 polymorphs (±7 meV/atom)

A) I-4, 182.2 Å³ per formula unit, energy above the lowest 0 meV/atom
   Zn: 4 Se at 2.45 Å
   Cu: 4 Se at 2.41 Å
   Cu: 4 Se at 2.42 Å
   Sn: 4 Se at 2.54 Å
   Se: 2 Cu at 2.41 Å, 1 Zn at 2.45 Å, 1 Sn at 2.54 Å

B) I-42m, 182.1 Å³ per formula unit, energy above the lowest 4 meV/atom
   Zn: 4 Se at 2.46 Å
   Cu: 4 Se at 2.41 Å
   Sn: 4 Se at 2.55 Å
   Se: 2 Cu at 2.41 Å, 1 Zn at 2.46 Å, 1 Sn at 2.55 Å

* * *

## ZnCu3H6Cl2O6 polymorphs (±12 kJ/mol)

1) P-3m1, 193.2 Å³ per formula unit, relative energy 13.8 kJ/mol
   Zn: 6 O at 2.12 Å
   Cu: 4 O at 1.96 Å, 2 Cl at 2.75 Å
   H: 1 O at 0.97 Å
   Cl: 3 Cu at 2.75 Å
   O: 1 H at 0.97 Å, 2 Cu at 1.96 Å, 1 Zn at 2.12 Å
2) R-3m, 187.3 Å³ per formula unit, relative energy 0.0 kJ/mol
   Zn: 6 O at 2.11 Å
   Cu: 4 O at 1.97 Å, 2 Cl at 2.78 Å
   H: 1 O at 0.97 Å
   Cl: 3 Cu at 2.78 Å
   O: 1 H at 0.97 Å, 2 Cu at 1.97 Å, 1 Zn at 2.11 Å